Crystal structure (computed, machine-learned potential, ±0.03 eV/atom)

Na5Y3TiSi3S3O24
Space group P1 (No. 1), 117 atoms in the conventional cell
Cell: a = 8.891 Å, b = 8.997 Å, c = 22.143 Å, α = 88.98 °, β = 88.81 °, γ = 60.76 °
Na: neighbours 4 to 9 O at 2.21–3.05 Å
Y: neighbours 6 to 8 O at 2.15–2.80 Å
Ti: neighbours 6 O at 1.79–2.46 Å
Si: neighbours 4 O at 1.58–1.70 Å
S: neighbours 4 O at 1.44–1.50 Å
O: neighbours 0 to 1 S at 1.44–1.50 Å, 0 to 2 Y at 2.15–2.80 Å, 0 to 3 Na at 2.21–3.05 Å, 0 to 1 Si at 1.58–1.70 Å, 0 to 1 Ti at 1.79–2.46 Å
Volume 515.1 Å³ per formula unit, formation energy −2.708 eV/atom